ZnWF5 polymorphs (calculated, ±7 meV/atom)

A) P2_1/c, 92.4 Å³ per formula unit, relative energy 14 meV/atom; a = 4.982 Å, b = 10.356 Å, c = 7.542 Å, β = 108.3 °
   Zn (0.519, 0.002, 0.225): 5 F at 1.91–2.20 Å
   W (0.098, 0.757, 0.370): 6 F at 2.02–2.09 Å
   F (0.430, 0.882, 0.400): 1 Zn at 1.96 Å, 1 W at 2.06 Å
   F (0.339, 0.600, 0.488): 2 Zn at 2.03–2.20 Å, 1 W at 2.06 Å
   F (0.127, 0.415, 0.244): 1 Zn at 1.93 Å, 1 W at 2.02 Å
   F (0.253, 0.141, 0.180): 1 Zn at 1.91 Å, 1 W at 2.05 Å
   F (0.129, 0.666, 0.130): 2 W at 2.08 Å

B) P-1, 94.5 Å³ per formula unit, relative energy 0 meV/atom; a = 5.222 Å, b = 5.433 Å, c = 7.526 Å, α = 69.3 °, β = 73.8 °, γ = 75.5 °
   Zn (0.522, 0.493, 0.271): 5 F at 1.91–2.20 Å
   W (0.000, 0.000, 0.000): 6 F at 2.04–2.09 Å
   W (0.000, 0.000, 0.500): 6 F at 2.04–2.08 Å
   F (0.137, 0.863, 0.758): 2 W at 2.08 Å
   F (0.707, 0.770, 0.642): 1 Zn at 1.91 Å, 1 W at 2.04 Å
   F (0.170, 0.327, 0.828): 1 Zn at 1.92 Å, 1 W at 2.04 Å
   F (0.651, 0.257, 0.941): 1 Zn at 1.97 Å, 1 W at 2.05 Å
   F (0.691, 0.309, 0.534): 2 Zn at 2.04–2.20 Å, 1 W at 2.05 Å


Ba2MgZnWO6 polymorphs (±1.7 kcal/mol)

1) P1, 198.4 Å³ per formula unit, energy above the lowest 26.8 kcal/mol
   Ba: 9 O at 2.66–3.60 Å
   Mg: 3 O at 1.93–1.95 Å
   Zn: 3 O at 1.88–1.91 Å
   W: 3 O at 1.77 Å
   O: 0 to 1 Zn at 1.88–1.91 Å, 0 to 1 Mg at 1.93–1.95 Å, 3 Ba at 2.66–3.60 Å, 0 to 1 W at 1.77 Å

2) Immm, 160.3 Å³ per formula unit, energy above the lowest 39.8 kcal/mol
   Ba: 12 O at 2.80–3.63 Å
   Mg: 4 O at 1.95 Å
   Zn: 4 O at 1.97 Å
   W: 6 O at 2.01–2.06 Å
   O: 0 to 1 Mg at 1.95 Å, 0 to 1 Zn at 1.97 Å, 1 W at 2.01–2.06 Å, 4 Ba at 2.80–3.63 Å

3) P1, 150.3 Å³ per formula unit, energy above the lowest 0.0 kcal/mol
   Ba: 11 O at 2.58–3.60 Å
   Mg: 5 O at 1.96–2.09 Å
   Zn: 5 O at 1.96–2.12 Å
   W: 6 O at 1.99–2.08 Å
   O: 0 to 1 Zn at 1.96–2.12 Å, 1 W at 1.99–2.08 Å, 0 to 1 Mg at 1.96–2.09 Å, 3 to 4 Ba at 2.58–3.60 Å


ZnWO4 polymorphs (±0.9 kcal/mol)

A) P2_1/c, 80.2 Å³ per formula unit, relative energy 13.0 kcal/mol
   Zn: 5 O at 1.95–2.13 Å
   W: 5 O at 1.75–2.05 Å
   O: 1 W at 1.77 Å, 1 Zn at 1.95 Å
   O: 1 W at 1.84 Å, 2 Zn at 1.98–2.08 Å
   O: 1 W at 1.75 Å, 1 Zn at 2.13 Å
   O: 2 W at 1.94–2.05 Å, 1 Zn at 2.02 Å

B) C2/c, 72.3 Å³ per formula unit, relative energy 8.0 kcal/mol
   Zn: 4 O at 1.97–1.99 Å
   W: 6 O at 1.77–2.20 Å
   O: 1 W at 1.77 Å, 1 Zn at 1.97 Å
   O: 2 W at 1.90–2.20 Å, 1 Zn at 1.99 Å

C) P2/c, 65.4 Å³ per formula unit, relative energy 0.0 kcal/mol
   Zn: 6 O at 2.02–2.22 Å
   W: 6 O at 1.78–2.13 Å
   O: 2 W at 1.90–2.13 Å, 1 Zn at 2.02 Å
   O: 1 W at 1.78 Å, 2 Zn at 2.08–2.22 Å

D) P2_1/c, 79.8 Å³ per formula unit, relative energy 13.0 kcal/mol
   Zn: 5 O at 1.95–2.14 Å
   W: 5 O at 1.75–2.05 Å
   O: 1 W at 1.77 Å, 1 Zn at 1.95 Å
   O: 1 W at 1.84 Å, 2 Zn at 1.98–2.08 Å
   O: 2 W at 1.94–2.05 Å, 1 Zn at 2.02 Å
   O: 1 W at 1.75 Å, 1 Zn at 2.14 Å


Mg14WZn polymorphs (±7 meV/atom)

a) P-6m2, 332.6 Å³ per formula unit, relative energy 0 meV/atom; a = 6.215 Å, c = 9.944 Å
   Mg: 10 to 12 Mg at 2.96–3.25 Å, 0 to 2 Zn at 3.06–3.11 Å, 0 to 2 W at 2.98–3.11 Å
   Zn: 12 Mg at 3.06–3.11 Å
   W: 12 Mg at 2.98–3.11 Å
b) Amm2, 333.6 Å³ per formula unit, relative energy 3 meV/atom; a = 10.018 Å, b = 6.190 Å, c = 10.759 Å
   Mg: 8 to 12 Mg at 2.99–3.23 Å, 0 to 2 W at 2.92–3.14 Å, 0 to 2 Zn at 2.95–3.14 Å
   Zn: 10 Mg at 2.95–3.14 Å, 2 W at 3.09 Å
   W: 10 Mg at 2.92–3.14 Å, 2 Zn at 3.09 Å


Relaxed crystal structure (±3 kJ/mol per atom)

ZnWO2
Space group C2/m (No. 12), 32 atoms in the conventional cell
Cell: a = 16.123 Å, b = 2.828 Å, c = 8.275 Å, β = 93.87 °
Zn ×4 at 0.7321 0.5000 0.8105; neighbours 5 O at 1.95–2.18 Å
Zn ×4 at 0.3173 0.5000 0.5366; neighbours 2 O at 1.98–2.04 Å
W ×4 at 0.5842 0.5000 0.0660; neighbours 4 O at 2.06–2.16 Å, 5 W at 2.73–2.86 Å
W ×4 at 0.5502 0.0000 0.7876; neighbours 5 O at 2.04–2.10 Å, 4 W at 2.73–2.83 Å
O ×4 at 0.3410 0.0000 0.0580; neighbours 3 W at 2.10–2.16 Å, 2 Zn at 2.18 Å
O ×4 at 0.5344 0.5000 0.2919; neighbours 3 W at 2.04–2.08 Å
O ×4 at 0.6882 0.5000 0.2253; neighbours 3 Zn at 1.95–1.98 Å, 1 W at 2.06 Å
O ×4 at 0.6214 0.5000 0.6713; neighbours 2 Zn at 2.04–2.06 Å, 2 W at 2.10 Å
Volume 47.0 Å³ per formula unit, formation energy -530 kJ/mol


Zn2VWO6 polymorphs (±6 kJ/mol)

A) P2_1/c, 101.7 Å³ per formula unit, energy above the lowest 16.9 kJ/mol; a = 5.168 Å, b = 5.179 Å, c = 9.177 Å, β = 124.1 °
   V (0.000, 0.000, 0.500): 6 O at 1.96–2.05 Å
   Zn (0.764, 0.531, 0.253): 4 O at 2.01–2.09 Å
   W (0.500, 0.500, 0.500): 6 O at 1.91–2.01 Å
   O (0.600, 0.816, 0.434): 1 W at 1.91 Å, 1 Zn at 2.02 Å, 1 V at 2.03 Å
   O (0.236, 0.676, 0.561): 1 V at 1.96 Å, 1 W at 1.97 Å, 1 Zn at 2.01 Å
   O (0.861, 0.920, 0.247): 1 W at 2.01 Å, 2 Zn at 2.02–2.09 Å, 1 V at 2.05 Å
B) R3, 104.8 Å³ per formula unit, energy above the lowest 0.0 kJ/mol; a = 5.155 Å, c = 13.665 Å
   V (0.667, 0.333, 0.829): 6 O at 2.03 Å
   Zn (0.000, 0.000, 0.784): 6 O at 2.00–2.31 Å
   Zn (0.333, 0.667, 0.932): 3 O at 1.94 Å
   W (0.000, 0.000, 1.000): 6 O at 1.91–1.98 Å
   O (0.714, 0.028, 0.909): 2 Zn at 1.94–2.31 Å, 1 W at 1.98 Å, 1 V at 2.03 Å
   O (0.628, 0.630, 0.741): 1 W at 1.91 Å, 1 Zn at 2.00 Å, 1 V at 2.03 Å


Relaxed crystal structures (±5 kJ/mol per atom)

### Zn2NiWO6
Space group P2_1/c (No. 14), 20 atoms in the conventional cell
Cell: a = 5.143 Å, b = 5.187 Å, c = 9.090 Å, β = 123.56 °
Zn ×4 at 0.7655 0.5356 0.2562; neighbours 4 O at 2.00–2.07 Å
Ni ×2 at 0.0000 0.0000 0.5000; neighbours 6 O at 2.00–2.10 Å
W ×2 at 0.5000 0.5000 0.5000; neighbours 6 O at 1.90–1.97 Å
O ×4 at 0.5821 0.8128 0.4247; neighbours 1 W at 1.90 Å, 1 Zn at 2.00 Å, 1 Ni at 2.10 Å
O ×4 at 0.2374 0.6698 0.5549; neighbours 1 W at 1.90 Å, 1 Ni at 2.00 Å, 1 Zn at 2.03 Å
O ×4 at 0.8563 0.9194 0.2399; neighbours 1 W at 1.97 Å, 2 Zn at 2.02–2.07 Å, 1 Ni at 2.09 Å
Volume 101.0 Å³ per formula unit, formation energy -1760 kJ/mol

---

### MgCdV2O6
Space group Cm (No. 8), 20 atoms in the conventional cell
Cell: a = 10.592 Å, b = 3.842 Å, c = 7.037 Å, β = 101.93 °
Mg ×2 at 0.1606 0.0000 0.8160; neighbours 5 O at 1.98–2.22 Å
V ×2 at 0.2192 0.0000 0.3212; neighbours 5 O at 1.63–2.01 Å
V ×2 at 0.3221 0.5000 0.6399; neighbours 5 O at 1.70–1.97 Å
Cd ×2 at 0.3743 0.5000 0.0760; neighbours 6 O at 2.17–2.49 Å
O ×2 at 0.0615 0.0000 0.2748; neighbours 1 V at 1.63 Å, 1 Cd at 2.18 Å
O ×2 at 0.4694 0.5000 0.7926; neighbours 1 V at 1.70 Å, 1 Mg at 2.00 Å, 1 Cd at 2.41 Å
O ×2 at 0.2799 0.0000 0.0857; neighbours 1 V at 1.90 Å, 1 Mg at 2.05 Å, 2 Cd at 2.17 Å
O ×2 at 0.1970 0.5000 0.7828; neighbours 1 V at 1.82 Å, 2 Mg at 1.98 Å, 1 Cd at 2.49 Å
O ×2 at 0.2851 0.0000 0.5987; neighbours 3 V at 1.93–1.97 Å, 1 Mg at 2.22 Å
O ×2 at 0.2739 0.5000 0.3622; neighbours 3 V at 1.92–2.01 Å, 1 Cd at 2.46 Å
Volume 140.1 Å³ per formula unit, formation energy -2285 kJ/mol

---

### CaTi2O4
Space group P1 (No. 1), 42 atoms in the conventional cell
Cell: a = 6.204 Å, b = 6.229 Å, c = 15.512 Å, α = 88.57 °, β = 88.47 °, γ = 60.86 °
Ca ×1 at 0.3274 0.3391 0.9568; neighbours 4 O at 2.17–2.24 Å
Ca ×1 at 0.9968 0.0007 0.6230; neighbours 4 O at 2.17–2.20 Å
Ca ×1 at 0.6620 0.6667 0.6642; neighbours 6 O at 2.26–2.31 Å
Ca ×1 at 0.6702 0.6658 0.2878; neighbours 4 O at 2.17 Å
Ca ×1 at 0.9935 0.0017 0.0031; neighbours 6 O at 2.24–2.34 Å
Ca ×1 at 0.0035 0.9970 0.3767; neighbours 4 O at 2.18–2.28 Å
Ti ×1 at 0.8312 0.8418 0.8338; neighbours 6 O at 1.93–2.24 Å
Ti ×1 at 0.3216 0.8402 0.8345; neighbours 6 O at 1.93–2.23 Å
Ti ×1 at 0.5013 0.5003 0.4973; neighbours 6 O at 1.95–2.27 Å
Ti ×1 at 0.8362 0.3281 0.8345; neighbours 6 O at 1.93–2.24 Å
Ti ×1 at 0.9964 0.5025 0.4980; neighbours 6 O at 1.93–2.26 Å
Ti ×1 at 0.3348 0.3337 0.3346; neighbours 6 O at 1.99–2.11 Å
Ti ×1 at 0.3315 0.3364 0.7120; neighbours 4 O at 1.98–2.00 Å
Ti ×1 at 0.1732 0.1692 0.1685; neighbours 6 O at 1.96–2.19 Å
Ti ×1 at 0.5039 0.9949 0.4971; neighbours 6 O at 1.93–2.27 Å
Ti ×1 at 0.6652 0.1658 0.1712; neighbours 6 O at 1.98–2.23 Å
Ti ×1 at 0.1756 0.6556 0.1690; neighbours 6 O at 1.96–2.16 Å
Ti ×1 at 0.6715 0.6674 0.0439; neighbours 4 O at 1.93–2.00 Å
O ×1 at 0.1622 0.1376 0.9006; neighbours 2 Ti at 1.93–2.06 Å, 2 Ca at 2.18–2.25 Å
O ×1 at 0.0017 0.0068 0.7646; neighbours 3 Ti at 2.06 Å, 1 Ca at 2.20 Å
O ×1 at 0.6992 0.1605 0.9034; neighbours 2 Ti at 1.93–2.06 Å, 2 Ca at 2.17–2.24 Å
O ×1 at 0.1223 0.7078 0.9034; neighbours 2 Ti at 1.93–2.06 Å, 2 Ca at 2.17–2.24 Å
O ×1 at 0.8323 0.8052 0.5618; neighbours 2 Ti at 1.93–2.06 Å, 2 Ca at 2.18–2.26 Å
O ×1 at 0.5214 0.9928 0.7579; neighbours 3 Ti at 2.00–2.21 Å, 1 Ca at 2.31 Å
O ×1 at 0.6721 0.6692 0.4282; neighbours 3 Ti at 2.08 Å, 1 Ca at 2.18 Å
O ×1 at 0.9869 0.5040 0.7590; neighbours 3 Ti at 1.99–2.19 Å, 1 Ca at 2.31 Å
O ×1 at 0.6568 0.6647 0.9158; neighbours 4 Ti at 1.99–2.24 Å
O ×1 at 0.3628 0.8259 0.5639; neighbours 2 Ti at 1.93–2.07 Å, 2 Ca at 2.17–2.27 Å
O ×1 at 0.7993 0.3651 0.5653; neighbours 2 Ti at 1.95–2.06 Å, 2 Ca at 2.17–2.26 Å
O ×1 at 0.4860 0.5159 0.7644; neighbours 3 Ti at 1.99–2.20 Å, 1 Ca at 2.31 Å
O ×1 at 0.4818 0.4684 0.2475; neighbours 3 Ti at 2.00–2.09 Å, 1 Ca at 2.18 Å
O ×1 at 0.2108 0.6160 0.4218; neighbours 3 Ti at 1.99–2.11 Å, 1 Ca at 2.18 Å
O ×1 at 0.6188 0.1829 0.4215; neighbours 3 Ti at 1.99–2.12 Å, 1 Ca at 2.19 Å
O ×1 at 0.3606 0.3251 0.1007; neighbours 3 Ti at 2.00–2.10 Å, 1 Ca at 2.24 Å
O ×1 at 0.3272 0.3269 0.5846; neighbours 4 Ti at 1.98–2.27 Å
O ×1 at 0.0536 0.4797 0.2441; neighbours 3 Ti at 1.96–2.09 Å, 1 Ca at 2.17 Å
O ×1 at 0.4583 0.0484 0.2443; neighbours 3 Ti at 1.96–2.11 Å, 1 Ca at 2.19 Å
O ×1 at 0.1799 0.2067 0.4209; neighbours 3 Ti at 1.99–2.16 Å, 1 Ca at 2.20 Å
O ×1 at 0.8595 0.3310 0.0953; neighbours 3 Ti at 1.99–2.23 Å, 1 Ca at 2.32 Å
O ×1 at 0.3299 0.8284 0.0956; neighbours 3 Ti at 2.00–2.19 Å, 1 Ca at 2.34 Å
O ×1 at 0.9866 0.0011 0.2303; neighbours 3 Ti at 1.98–2.12 Å, 1 Ca at 2.28 Å
O ×1 at 0.8342 0.8232 0.0987; neighbours 3 Ti at 1.93–2.19 Å, 1 Ca at 2.31 Å
Volume 87.2 Å³ per formula unit, formation energy -2102 kJ/mol

---

### La3Co
Space group Pnma (No. 62), 16 atoms in the conventional cell
Cell: a = 7.214 Å, b = 10.134 Å, c = 6.566 Å
La ×8 at 0.6670 0.0691 0.8261; neighbours 3 Co at 2.85–3.61 Å, 12 La at 3.60–5.11 Å
La ×4 at 0.9543 0.7500 0.8546; neighbours 3 Co at 2.79–3.99 Å, 12 La at 3.70–4.02 Å
Co ×4 at 0.8818 0.2500 0.5648; neighbours 9 La at 2.79–3.99 Å
Volume 120.0 Å³ per formula unit, formation energy -16 kJ/mol


Relaxed crystal structures (±0.05 eV/atom)

Ba10Zn4CuW5O30
Space group P-1 (No. 2), 50 atoms in the conventional cell
Cell: a = 5.730 Å, b = 9.862 Å, c = 12.723 Å, α = 97.52 °, β = 102.75 °, γ = 105.87 °
Ba ×2; neighbours 12 O at 2.84–2.88 Å
Ba ×2; neighbours 12 O at 2.82–2.89 Å
Ba ×2; neighbours 12 O at 2.80–2.90 Å
Ba ×2; neighbours 12 O at 2.84–2.88 Å
Ba ×2; neighbours 12 O at 2.82–2.89 Å
Zn ×2; neighbours 6 O at 2.09–2.18 Å
Zn ×2; neighbours 6 O at 2.10–2.17 Å
Cu ×1; neighbours 6 O at 2.02–2.25 Å
W ×1; neighbours 6 O at 1.92 Å
W ×2; neighbours 6 O at 1.88–1.96 Å
W ×2; neighbours 6 O at 1.91–1.93 Å
O ×2; neighbours 1 W at 1.92 Å, 1 Zn at 2.11 Å, 4 Ba at 2.86 Å
O ×2; neighbours 1 W at 1.92 Å, 1 Zn at 2.10 Å, 4 Ba at 2.84–2.89 Å
O ×2; neighbours 1 W at 1.93 Å, 1 Cu at 2.08 Å, 4 Ba at 2.86 Å
O ×2; neighbours 1 W at 1.92 Å, 1 Zn at 2.12 Å, 4 Ba at 2.86 Å
O ×2; neighbours 1 W at 1.92 Å, 1 Zn at 2.10 Å, 4 Ba at 2.84–2.89 Å
O ×2; neighbours 1 W at 1.92 Å, 1 Zn at 2.16 Å, 4 Ba at 2.84–2.86 Å
O ×2; neighbours 1 W at 1.88 Å, 1 Cu at 2.25 Å, 4 Ba at 2.80–2.86 Å
O ×2; neighbours 1 W at 1.93 Å, 1 Zn at 2.18 Å, 4 Ba at 2.83–2.85 Å
O ×2; neighbours 1 W at 1.93 Å, 1 Zn at 2.17 Å, 4 Ba at 2.83–2.86 Å
O ×2; neighbours 1 W at 1.93 Å, 1 Zn at 2.12 Å, 4 Ba at 2.82–2.89 Å
O ×2; neighbours 1 W at 1.92 Å, 1 Zn at 2.10 Å, 4 Ba at 2.86 Å
O ×2; neighbours 1 W at 1.91 Å, 1 Zn at 2.13 Å, 4 Ba at 2.83–2.89 Å
O ×2; neighbours 1 W at 1.91 Å, 1 Zn at 2.10 Å, 4 Ba at 2.87 Å
O ×2; neighbours 1 W at 1.92 Å, 1 Zn at 2.09 Å, 4 Ba at 2.87 Å
O ×2; neighbours 1 W at 1.96 Å, 1 Cu at 2.02 Å, 4 Ba at 2.83–2.90 Å
Volume 660.3 Å³ per formula unit, formation energy -2.714 eV/atom

Mn5Nb7N2
Space group Imma (No. 74), 56 atoms in the conventional cell
Cell: a = 8.111 Å, b = 8.172 Å, c = 11.529 Å
Mn ×8; neighbours 4 Mn at 2.41–2.76 Å, 8 Nb at 2.52–3.06 Å
Mn ×8; neighbours 5 Mn at 2.44–2.62 Å, 7 Nb at 2.53–2.99 Å
Mn ×4; neighbours 6 Mn at 2.41–2.44 Å, 6 Nb at 2.93 Å
Nb ×4; neighbours 2 N at 2.16 Å, 4 Mn at 2.82–3.06 Å, 6 Nb at 2.97–3.06 Å
Nb ×4; neighbours 2 N at 2.17 Å, 6 Mn at 2.72–2.94 Å, 4 Nb at 3.02 Å
Nb ×16; neighbours 2 N at 2.17 Å, 5 Mn at 2.75–2.99 Å, 5 Nb at 2.97–3.06 Å
Nb ×4; neighbours 6 Mn at 2.52–2.53 Å, 8 Nb at 2.97–4.06 Å
N ×4; neighbours 6 Nb at 2.16 Å
N ×4; neighbours 6 Nb at 2.17 Å
Volume 191.1 Å³ per formula unit, formation energy -0.489 eV/atom

BaLaMn2O6
Space group Imm2 (No. 44), 20 atoms in the conventional cell
Cell: a = 5.497 Å, b = 7.754 Å, c = 5.510 Å
Ba ×2; neighbours 12 O at 2.66–2.85 Å
La ×2; neighbours 12 O at 2.54–2.97 Å
Mn ×4; neighbours 6 O at 1.94 Å
O ×8; neighbours 2 Mn at 1.95 Å, 2 La at 2.61–2.88 Å, 2 Ba at 2.70–2.80 Å
O ×2; neighbours 2 Mn at 1.95 Å, 2 La at 2.54–2.97 Å, 2 Ba at 2.76 Å
O ×2; neighbours 2 Mn at 1.94 Å, 2 Ba at 2.66–2.85 Å, 2 La at 2.75 Å
Volume 117.4 Å³ per formula unit, formation energy -2.745 eV/atom